Crystal structures (computed, ±0.03 eV per atom)

### BaYb2F8
Space group C2/m (No. 12), 22 atoms in the conventional cell
Cell: a = 6.871 Å, b = 10.361 Å, c = 4.214 Å, β = 99.51 °
Ba ×2 at 0.5000 0.5000 0.5000; neighbours 12 F at 2.70–2.90 Å
Yb ×4 at 0.5000 0.8241 0.0000; neighbours 8 F at 2.21–2.29 Å
F ×8 at 0.1876 0.1408 0.0631; neighbours 2 Yb at 2.24–2.29 Å, 2 Ba at 2.82–2.90 Å
F ×4 at 0.3932 0.0000 0.7254; neighbours 2 Yb at 2.22 Å, 1 Ba at 2.71 Å
F ×4 at 0.5000 0.7610 0.5000; neighbours 2 Yb at 2.21 Å, 1 Ba at 2.70 Å
Volume 147.9 Å³ per formula unit, formation energy -46.94 eV per formula unit

### Ba2Zn3F10
Space group C2/m (No. 12), 60 atoms in the conventional cell
Cell: a = 18.574 Å, b = 5.974 Å, c = 7.790 Å, β = 111.47 °
Ba ×4 at 0.8851 0.5000 0.2802; neighbours 12 F at 2.71–3.05 Å
Ba ×4 at 0.7801 0.5000 0.6854; neighbours 12 F at 2.62–3.09 Å
Zn ×4 at 0.5000 0.2426 0.0000; neighbours 6 F at 2.00–2.03 Å
Zn ×4 at 0.6763 0.5000 0.0213; neighbours 6 F at 1.96–2.07 Å
Zn ×4 at 0.5742 0.5000 0.4525; neighbours 6 F at 1.97–2.15 Å
F ×4 at 0.6348 0.5000 0.7463; neighbours 2 Zn at 1.99–2.15 Å, 3 Ba at 2.91–3.01 Å
F ×8 at 0.6125 0.2362 0.0316; neighbours 2 Zn at 1.99–2.01 Å, 2 Ba at 2.76–2.82 Å
F ×4 at 0.5000 0.2753 0.5000; neighbours 2 Zn at 2.05 Å, 2 Ba at 2.74 Å
F ×4 at 0.5197 0.5000 0.1807; neighbours 3 Zn at 1.98–2.03 Å
F ×4 at 0.5149 0.0000 0.1865; neighbours 2 Zn at 2.00 Å, 1 Ba at 2.76 Å
F ×4 at 0.7375 0.5000 0.2865; neighbours 1 Zn at 1.96 Å, 4 Ba at 2.76–3.02 Å
F ×4 at 0.7500 0.2500 0.0000; neighbours 2 Zn at 2.07 Å, 4 Ba at 3.05–3.09 Å
F ×8 at 0.6495 0.2593 0.4747; neighbours 1 Zn at 1.97 Å, 3 Ba at 2.62–2.78 Å
Volume 201.1 Å³ per formula unit, formation energy -49.46 eV per formula unit

### Ba6Zn7F26
Space group C2/m (No. 12), 78 atoms in the conventional cell
Cell: a = 19.206 Å, b = 5.889 Å, c = 12.224 Å, β = 128.44 °
Ba ×4 at 0.6591 0.0000 0.9003; neighbours 12 F at 2.64–3.32 Å
Ba ×4 at 0.3585 0.0000 0.5970; neighbours 12 F at 2.59–3.44 Å
Ba ×4 at 0.8536 0.0000 0.8460; neighbours 12 F at 2.60–3.18 Å
Zn ×4 at 0.5000 0.2437 0.5000; neighbours 6 F at 2.00–2.02 Å
Zn ×4 at 0.5172 0.5000 0.7818; neighbours 6 F at 1.94–2.12 Å
Zn ×4 at 0.7216 0.5000 0.7092; neighbours 5 F at 1.99 Å
Zn ×2 at 0.5000 0.0000 0.0000; neighbours 6 F at 1.97–2.03 Å
F ×4 at 0.8728 0.5000 0.8386; neighbours 1 Zn at 1.97 Å, 3 Ba at 2.79–2.98 Å
F ×4 at 0.5888 0.5000 0.5772; neighbours 3 Zn at 2.00–2.02 Å
F ×4 at 0.6466 0.5000 0.9215; neighbours 1 Zn at 1.95 Å, 4 Ba at 2.85–2.98 Å
F ×4 at 0.3891 0.5000 0.6723; neighbours 1 Zn at 1.94 Å, 3 Ba at 2.60–3.03 Å
F ×4 at 0.5916 0.0000 0.5758; neighbours 2 Zn at 2.00 Å, 2 Ba at 2.81–3.32 Å
F ×8 at 0.4773 0.2500 0.0885; neighbours 2 Zn at 2.03–2.12 Å, 4 Ba at 2.80–3.44 Å
F ×8 at 0.2570 0.7378 0.3822; neighbours 1 Zn at 1.99 Å, 3 Ba at 2.59–2.77 Å
F ×8 at 0.2544 0.7303 0.1514; neighbours 1 Zn at 1.99 Å, 3 Ba at 2.63–2.76 Å
F ×8 at 0.4860 0.7668 0.3221; neighbours 2 Zn at 2.00–2.02 Å, 2 Ba at 2.76–2.85 Å
Volume 541.5 Å³ per formula unit, formation energy -132.22 eV per formula unit